Relaxed crystal structures (computed, ±5 kJ/mol per atom)

### SrMg6Cu
Space group Amm2 (No. 38), 16 atoms in the conventional cell
Cell: a = 4.907 Å, b = 6.035 Å, c = 13.519 Å
Sr ×2 at 0.0000 0.5000 0.2028; neighbours 2 Cu at 3.31 Å, 14 Mg at 3.33–4.07 Å
Mg ×4 at 0.0000 0.2434 0.4403; neighbours 1 Cu at 2.67 Å, 8 Mg at 2.94–3.49 Å, 2 Sr at 3.56–3.84 Å
Mg ×4 at 0.5000 0.7589 0.0765; neighbours 2 Cu at 2.87 Å, 6 Mg at 2.91–3.26 Å, 2 Sr at 3.37 Å
Mg ×2 at 0.5000 0.0000 0.2926; neighbours 8 Mg at 3.19–3.49 Å, 4 Sr at 4.07 Å
Mg ×2 at 0.5000 0.5000 0.3698; neighbours 8 Mg at 3.05–3.19 Å, 2 Sr at 3.33 Å
Cu ×2 at 0.0000 0.0000 0.1016; neighbours 6 Mg at 2.67–2.87 Å, 2 Sr at 3.31 Å
Volume 200.2 Å³ per formula unit, formation energy 55 kJ/mol

---

### SrMg6Cu
Space group Amm2 (No. 38), 16 atoms in the conventional cell
Cell: a = 4.775 Å, b = 6.247 Å, c = 13.295 Å
Sr ×2 at 0.5000 0.5000 0.2091; neighbours 14 Mg at 3.28–4.13 Å, 2 Cu at 3.37 Å, 2 Sr at 4.77 Å
Mg ×4 at 0.0000 0.7484 0.0555; neighbours 1 Cu at 2.72 Å, 6 Mg at 2.94–3.14 Å, 2 Sr at 3.50 Å
Mg ×2 at 0.0000 0.0000 0.3043; neighbours 6 Mg at 3.29 Å, 2 Cu at 3.32 Å, 4 Sr at 4.13 Å
Mg ×4 at 0.5000 0.2502 0.4268; neighbours 2 Cu at 2.90 Å, 7 Mg at 2.94–3.29 Å, 2 Sr at 3.29–4.06 Å
Mg ×2 at 0.5000 0.0000 0.1342; neighbours 8 Mg at 3.04–3.29 Å, 2 Sr at 3.28 Å
Cu ×2 at 0.0000 0.5000 0.3882; neighbours 8 Mg at 2.72–3.32 Å, 2 Sr at 3.37 Å
Volume 198.3 Å³ per formula unit, formation energy 59 kJ/mol

---

### Mg2TbCu9
Space group P6_3/mmc (No. 194), 24 atoms in the conventional cell
Cell: a = 4.991 Å, c = 16.122 Å
Tb ×2 at 0.6667 0.3333 0.2500; neighbours 18 Cu at 2.88–3.23 Å, 2 Mg at 3.49 Å
Mg ×4 at 0.6667 0.3333 0.0333; neighbours 12 Cu at 2.88–2.93 Å, 3 Mg at 3.08 Å, 1 Tb at 3.49 Å
Cu ×2 at 0.0000 0.0000 0.5000; neighbours 6 Cu at 2.45 Å, 6 Mg at 2.93 Å
Cu ×2 at 0.0000 0.0000 0.7500; neighbours 9 Cu at 2.51–2.88 Å, 3 Tb at 2.88 Å
Cu ×2 at 0.6667 0.3333 0.7500; neighbours 9 Cu at 2.50–2.88 Å, 3 Tb at 2.88 Å
Cu ×12 at 0.3362 0.1681 0.6227; neighbours 7 Cu at 2.45–2.52 Å, 3 Mg at 2.88 Å, 2 Tb at 3.23 Å
Volume 173.9 Å³ per formula unit, formation energy -173 kJ/mol

---

### MgTb2Cu2
Space group P4/mbm (No. 127), 10 atoms in the conventional cell
Cell: a = 7.627 Å, c = 3.693 Å
Tb ×4 at 0.6714 0.1714 0.5000; neighbours 6 Cu at 2.90–2.92 Å, 4 Mg at 3.38 Å, 7 Tb at 3.69–4.00 Å
Mg ×2 at 0.0000 0.0000 0.0000; neighbours 4 Cu at 3.03 Å, 8 Tb at 3.38 Å
Cu ×4 at 0.1218 0.6218 0.0000; neighbours 1 Cu at 2.63 Å, 6 Tb at 2.90–2.92 Å, 2 Mg at 3.03 Å
Volume 107.4 Å³ per formula unit, formation energy -106 kJ/mol

---

### Mg14TiCu
Space group Amm2 (No. 38), 32 atoms in the conventional cell
Cell: a = 9.959 Å, b = 6.233 Å, c = 10.934 Å
Mg ×2 at 0.0000 0.5000 0.6664; neighbours 12 Mg at 3.12–3.18 Å
Mg ×2 at 0.0000 0.0000 0.6651; neighbours 12 Mg at 3.09–3.17 Å
Mg ×4 at 0.5000 0.7414 0.4225; neighbours 8 Mg at 2.96–3.22 Å, 2 Cu at 2.99–3.30 Å, 2 Ti at 3.10–3.19 Å
Mg ×4 at 0.0000 0.7529 0.4170; neighbours 12 Mg at 3.08–3.24 Å
Mg ×8 at 0.2635 0.7501 0.5862; neighbours 1 Cu at 2.93 Å, 10 Mg at 2.96–3.25 Å, 1 Ti at 2.98 Å
Mg ×4 at 0.2677 0.0000 0.3256; neighbours 1 Cu at 2.94 Å, 11 Mg at 3.01–3.25 Å
Mg ×4 at 0.2516 0.5000 0.3300; neighbours 1 Ti at 3.00 Å, 11 Mg at 3.07–3.21 Å
Ti ×2 at 0.5000 0.0000 0.6742; neighbours 10 Mg at 2.98–3.19 Å, 2 Cu at 3.12 Å
Cu ×2 at 0.5000 0.5000 0.6589; neighbours 10 Mg at 2.93–3.30 Å, 2 Ti at 3.12 Å
Volume 339.4 Å³ per formula unit, formation energy 95 kJ/mol

---

### Mg14TiCu
Space group P-6m2 (No. 187), 16 atoms in the conventional cell
Cell: a = 6.277 Å, c = 9.937 Å
Mg ×3 at 0.6633 0.8316 0.0000; neighbours 10 Mg at 3.07–3.17 Å, 2 Cu at 3.14 Å
Mg ×3 at 0.6738 0.8369 0.5000; neighbours 10 Mg at 3.05–3.21 Å, 2 Ti at 3.14 Å
Mg ×6 at 0.8263 0.1737 0.2454; neighbours 1 Cu at 2.99 Å, 10 Mg at 3.01–3.27 Å, 1 Ti at 3.07 Å
Mg ×2 at 0.3333 0.6667 0.2560; neighbours 12 Mg at 3.05–3.14 Å
Ti ×1 at 0.6667 0.3333 0.5000; neighbours 12 Mg at 3.07–3.14 Å
Cu ×1 at 0.6667 0.3333 0.0000; neighbours 12 Mg at 2.99–3.14 Å
Volume 339.1 Å³ per formula unit, formation energy 89 kJ/mol

Mg6VCu
Space group Amm2 (No. 38), 16 atoms in the conventional cell
Cell: a = 4.825 Å, b = 6.130 Å, c = 10.573 Å
Mg ×4 at 0.0000 0.2472 0.0819; neighbours 8 Mg at 3.01–3.10 Å, 2 Cu at 3.02–3.09 Å, 2 V at 3.05 Å
Mg ×4 at 0.5000 0.2493 0.9115; neighbours 8 Mg at 2.94–3.17 Å, 2 Cu at 2.97 Å, 2 V at 2.98 Å
Mg ×2 at 0.5000 0.5000 0.1741; neighbours 10 Mg at 2.94–3.17 Å, 2 Cu at 2.95 Å
Mg ×2 at 0.5000 0.5000 0.6724; neighbours 2 V at 2.95 Å, 10 Mg at 2.96–3.15 Å
V ×2 at 0.0000 0.5000 0.8322; neighbours 10 Mg at 2.95–3.06 Å, 2 Cu at 3.06 Å
Cu ×2 at 0.0000 0.5000 0.3346; neighbours 10 Mg at 2.95–3.09 Å, 2 V at 3.06 Å
Volume 156.3 Å³ per formula unit, formation energy 149 kJ/mol

Mg14VCu
Space group Amm2 (No. 38), 32 atoms in the conventional cell
Cell: a = 9.949 Å, b = 6.278 Å, c = 10.789 Å
Mg ×2 at 0.0000 0.5000 0.6656; neighbours 12 Mg at 3.11–3.20 Å
Mg ×2 at 0.0000 0.0000 0.6644; neighbours 12 Mg at 3.09–3.21 Å
Mg ×4 at 0.5000 0.2456 0.9120; neighbours 8 Mg at 2.99–3.19 Å, 2 V at 3.05–3.19 Å, 2 Cu at 3.08–3.16 Å
Mg ×4 at 0.0000 0.2508 0.9176; neighbours 12 Mg at 3.09–3.24 Å
Mg ×8 at 0.2680 0.2479 0.0881; neighbours 1 Cu at 2.91 Å, 1 V at 2.93 Å, 10 Mg at 2.99–3.24 Å
Mg ×4 at 0.2590 0.5000 0.8310; neighbours 1 Cu at 2.98 Å, 11 Mg at 3.01–3.19 Å
Mg ×4 at 0.2525 0.0000 0.8305; neighbours 1 V at 3.03 Å, 11 Mg at 3.04–3.19 Å
V ×2 at 0.5000 0.0000 0.6676; neighbours 10 Mg at 2.93–3.19 Å, 2 Cu at 3.14 Å
Cu ×2 at 0.5000 0.5000 0.6674; neighbours 10 Mg at 2.91–3.16 Å, 2 V at 3.14 Å
Volume 336.9 Å³ per formula unit, formation energy 149 kJ/mol

Mg14VCu
Space group P-6m2 (No. 187), 16 atoms in the conventional cell
Cell: a = 6.251 Å, c = 9.930 Å
Mg ×3 at 0.9977 0.4989 0.0000; neighbours 10 Mg at 3.07–3.15 Å, 2 Cu at 3.13 Å
Mg ×3 at 0.0036 0.5018 0.5000; neighbours 10 Mg at 3.06–3.16 Å, 2 V at 3.13 Å
Mg ×6 at 0.1601 0.8399 0.2464; neighbours 1 Cu at 3.00 Å, 10 Mg at 3.00–3.25 Å, 1 V at 3.06 Å
Mg ×2 at 0.6667 0.3333 0.2520; neighbours 12 Mg at 3.06–3.13 Å
V ×1 at 0.0000 0.0000 0.5000; neighbours 12 Mg at 3.06–3.13 Å
Cu ×1 at 0.0000 0.0000 0.0000; neighbours 12 Mg at 3.00–3.13 Å
Volume 336.0 Å³ per formula unit, formation energy 146 kJ/mol
Same arrangement of atoms: NaCaMg14, Mg14HfSb, RbMg14Al, KMg14Sn